## Lowest-energy products of mixtures of solids, 0 K (computed, from a machine-learned potential)

BF3 + Pt: no products of lower energy found
GeSe2 + Ti → Ge + TiSe2   -63 ± 4 kcal/mol
Tm2S3 + Rh2S3: no products of lower energy found
SnS + Al2S3: no products of lower energy found

---

Dy2Te3 + SrTe: no products of lower energy found

2 AcCl3 + 3 Sr → 2 Ac + 3 SrCl2
Formation energies (eV): AcCl3 -11.493; Sr 0.000; Ac 0.000; SrCl2 -8.679.
ΔE = 2×(0.000) + 3×(-8.679) − 2×(-11.493) − 3×(0.000) ≈ -3.05 ± 0.2 eV

PuF4 + BaF2: no products of lower energy found

CdI2 + SnI2: no products of lower energy found

CuBr2 + CdBr2: no products of lower energy found

Sb2Se3 + 2 Tb → 2 Sb + Tb2Se3
Formation energies (eV): Sb2Se3 -1.39; Tb 0.00; Sb 0.00; Tb2Se3 -10.83.
ΔE = 2×(0.00) + 1×(-10.83) − 1×(-1.39) − 2×(0.00) = -9.44 ± 0.3 eV

---

MnI2 + 2 Na ⟶ Mn + 2 NaI
Formation energies (kcal/mol): MnI2 -62; Na 0; Mn 0; NaI -69.
ΔE = 1×(0) + 2×(-69) − 1×(-62) − 2×(0) = -76 ± 2 kcal/mol

3 EuF2 + 2 UF6 ⟶ 3 EuF3 + U2F9
Formation energies (kcal/mol): EuF2 -288.1; UF6 -534.1; EuF3 -384.5; U2F9 -966.7.
ΔE = 3×(-384.5) + 1×(-966.7) − 3×(-288.1) − 2×(-534.1) ≈ -188 ± 4 kcal/mol

4 CoI2 + 3 Nb ⟶ 4 Co + Nb3I8
Formation energies (kcal/mol): CoI2 -20.8; Nb 0.0; Co 0.0; Nb3I8 -163.9.
ΔE = 4×(0.0) + 1×(-163.9) − 4×(-20.8) − 3×(0.0) ≈ -81 ± 7 kcal/mol

MgCl2 + AlCl3: no products of lower energy found

Tm2S3 + Sn: no products of lower energy found

Cr2S3 + 2 Er ⟶ 2 Cr + Er2S3
Formation energies (kcal/mol): Cr2S3 -106; Er 0; Cr 0; Er2S3 -276.
ΔE = 2×(0) + 1×(-276) − 1×(-106) − 2×(0) = -170 ± 6 kcal/mol

TcS2 + TiS2: no products of lower energy found

Si3N4 + 9 Ta ⟶ 4 TaN + Ta5Si3
Formation energies (kcal/mol): Si3N4 -202; Ta 0; TaN -58; Ta5Si3 -125.
ΔE = 4×(-58) + 1×(-125) − 1×(-202) − 9×(0) = -155 ± 30 kcal/mol